## Crystal structures (computed, from a machine-learned potential, ±5 kJ/mol per atom)

Sn3O8
Space group Immm (No. 71), 22 atoms in the conventional cell
Cell: a = 6.296 Å, b = 6.689 Å, c = 7.142 Å
Sn ×4 at 0.2508 0.0000 0.5000
Sn ×2 at 0.0000 0.0000 0.0000
O ×8 at 0.1988 0.0000 0.7795
O ×4 at 0.0000 0.6919 0.0000
O ×4 at 0.5000 0.7080 0.0000
Volume 150.4 Å³ per formula unit, formation energy -973 kJ/mol

---

CaSn3
Space group Pm-3m (No. 221), 4 atoms in the conventional cell
Cell: a = 4.701 Å
Ca ×1 at 0.5000 0.5000 0.5000
Sn ×3 at 0.5000 0.0000 0.0000
Volume 103.9 Å³ per formula unit, formation energy -152 kJ/mol

---

MgFe12O12F12
Space group Pm (No. 6), 37 atoms in the conventional cell
Cell: a = 9.429 Å, b = 3.045 Å, c = 14.120 Å, β = 92.62 °
Mg ×1 at 0.0327 0.5000 0.1846
Fe ×1 at 0.9880 0.0000 0.9993
Fe ×1 at 0.9563 0.0000 0.3582
Fe ×1 at 0.9977 0.0000 0.6632
Fe ×1 at 0.7542 0.5000 0.1734
Fe ×1 at 0.7259 0.5000 0.4940
Fe ×1 at 0.7557 0.5000 0.8417
Fe ×1 at 0.4816 0.0000 0.3418
Fe ×1 at 0.5250 0.0000 0.9797
Fe ×1 at 0.4752 0.0000 0.6674
Fe ×1 at 0.3116 0.5000 0.0725
Fe ×1 at 0.2688 0.5000 0.4968
Fe ×1 at 0.2714 0.5000 0.8289
O ×1 at 0.8883 0.5000 0.2853
O ×1 at 0.9052 0.5000 0.9347
O ×1 at 0.8880 0.0000 0.1204
O ×1 at 0.8279 0.0000 0.4514
O ×1 at 0.6569 0.0000 0.8876
O ×1 at 0.5802 0.5000 0.3998
O ×1 at 0.3995 0.5000 0.9434
O ×1 at 0.3946 0.5000 0.6050
O ×1 at 0.4114 0.0000 0.0976
O ×1 at 0.3330 0.0000 0.4321
O ×1 at 0.3549 0.0000 0.7730
O ×1 at 0.1170 0.5000 0.0613
F ×1 at 0.8786 0.5000 0.6061
F ×1 at 0.8517 0.0000 0.7664
F ×1 at 0.6377 0.0000 0.2302
F ×1 at 0.6353 0.0000 0.5725
F ×1 at 0.6361 0.5000 0.0515
F ×1 at 0.6033 0.5000 0.7291
F ×1 at 0.3927 0.5000 0.2663
F ×1 at 0.1161 0.0000 0.2516
F ×1 at 0.1593 0.0000 0.8972
F ×1 at 0.1480 0.0000 0.5672
F ×1 at 0.0802 0.5000 0.4172
F ×1 at 0.1027 0.5000 0.7369
Volume 405.0 Å³ per formula unit, formation energy -7596 kJ/mol